Relaxed crystal structures (computed, from a machine-learned potential, ±0.04 eV/atom)

Na2NiO3
Space group C2/c (No. 15), 48 atoms in the conventional cell
Cell: a = 5.142 Å, b = 8.901 Å, c = 10.629 Å, β = 99.61 °
Na ×8 at 0.2353 0.0786 0.4999; neighbours 6 O at 2.22–2.45 Å
Na ×4 at 0.2500 0.2500 0.0000; neighbours 6 O at 2.20–2.41 Å
Na ×4 at 0.5000 0.4141 0.2500; neighbours 6 O at 2.19 Å
Ni ×4 at 0.5000 0.0812 0.2500; neighbours 6 O at 1.92 Å
Ni ×4 at 0.5000 0.7481 0.2500; neighbours 6 O at 1.92 Å
O ×8 at 0.1535 0.1016 0.1507; neighbours 2 Ni at 1.92 Å, 4 Na at 2.19–2.35 Å
O ×8 at 0.3464 0.2268 0.3495; neighbours 2 Ni at 1.92 Å, 4 Na at 2.19–2.44 Å
O ×8 at 0.4097 0.9144 0.3492; neighbours 2 Ni at 1.92 Å, 4 Na at 2.19–2.45 Å
Volume 60.0 Å³ per formula unit, formation energy -1.365 eV/atom

---

LiFePO4
Space group Pna2_1 (No. 33), 28 atoms in the conventional cell
Cell: a = 11.127 Å, b = 6.046 Å, c = 4.984 Å
Li ×4 at 0.1739 0.4751 0.7543; neighbours 4 O at 1.90–2.00 Å
Fe ×4 at 0.5812 0.2757 0.2615; neighbours 4 O at 1.96–2.04 Å
P ×4 at 0.1698 0.9722 0.7484; neighbours 4 O at 1.53–1.55 Å
O ×4 at 0.0931 0.7659 0.8174; neighbours 1 P at 1.55 Å, 1 Fe at 1.96 Å, 1 Li at 2.00 Å
O ×4 at 0.1093 0.1824 0.8606; neighbours 1 P at 1.54 Å, 1 Li at 1.98 Å, 1 Fe at 2.04 Å
O ×4 at 0.2040 0.4474 0.3689; neighbours 1 P at 1.53 Å, 1 Li at 1.96 Å, 1 Fe at 1.99 Å
O ×4 at 0.1781 0.9912 0.4429; neighbours 1 P at 1.53 Å, 1 Li at 1.90 Å, 1 Fe at 1.99 Å
Volume 83.8 Å³ per formula unit, formation energy -2.313 eV/atom

---

Rb4CuSi2O7
Space group P-1 (No. 2), 14 atoms in the conventional cell
Cell: a = 6.258 Å, b = 7.023 Å, c = 7.076 Å, α = 114.12 °, β = 100.68 °, γ = 107.37 °
Rb ×2 at 0.3173 0.0770 0.7217; neighbours 8 O at 2.80–3.50 Å
Rb ×2 at 0.9309 0.4559 0.2214; neighbours 6 O at 2.77–3.14 Å
Cu ×1 at 0.5000 0.5000 0.5000; neighbours 4 O at 1.96 Å
Si ×2 at 0.2183 0.0793 0.2251; neighbours 4 O at 1.59–1.65 Å
O ×2 at 0.4737 0.2402 0.2303; neighbours 1 Si at 1.64 Å, 1 Cu at 1.96 Å, 3 Rb at 2.84–3.14 Å
O ×2 at 0.8126 0.7289 0.5627; neighbours 1 Si at 1.65 Å, 1 Cu at 1.96 Å, 4 Rb at 2.79–3.01 Å
O ×2 at 0.7916 0.1435 0.7613; neighbours 1 Si at 1.59 Å, 5 Rb at 2.77–3.50 Å
O ×1 at 0.0000 0.0000 0.0000; neighbours 2 Si at 1.65 Å, 4 Rb at 3.13 Å
Volume 253.5 Å³ per formula unit, formation energy -2.359 eV/atom

---

Ti4O7
Space group P1 (No. 1), 44 atoms in the conventional cell
Cell: a = 5.658 Å, b = 7.152 Å, c = 12.390 Å, α = 94.12 °, β = 95.91 °, γ = 110.61 °
Ti ×1 at 0.2266 0.6655 0.5616; neighbours 6 O at 1.95–2.05 Å, 1 Ti at 2.85 Å
Ti ×1 at 0.1488 0.4591 0.7709; neighbours 5 O at 1.81–2.31 Å, 2 Ti at 2.76–2.89 Å
Ti ×1 at 0.1919 0.6456 0.0631; neighbours 6 O at 1.93–2.15 Å, 1 Ti at 2.67 Å
Ti ×1 at 0.3290 0.5405 0.2949; neighbours 6 O at 1.83–2.11 Å, 1 Ti at 2.82 Å
Ti ×1 at 0.2111 0.1479 0.5637; neighbours 6 O at 1.92–2.09 Å, 1 Ti at 2.80 Å
Ti ×1 at 0.2925 0.0344 0.8043; neighbours 6 O at 1.76–2.78 Å, 1 Ti at 2.85 Å
Ti ×1 at 0.2396 0.1721 0.0620; neighbours 6 O at 1.89–2.08 Å
Ti ×1 at 0.6668 0.9322 0.7019; neighbours 6 O at 1.88–2.18 Å, 2 Ti at 2.85 Å
Ti ×1 at 0.3261 0.0595 0.2968; neighbours 6 O at 1.87–2.15 Å, 1 Ti at 2.86 Å
Ti ×1 at 0.7649 0.8286 0.9375; neighbours 6 O at 1.90–2.09 Å
Ti ×1 at 0.7090 0.9666 0.1958; neighbours 6 O at 1.76–2.80 Å, 1 Ti at 2.86 Å
Ti ×1 at 0.7896 0.8501 0.4375; neighbours 6 O at 1.89–2.08 Å, 1 Ti at 2.80 Å
Ti ×1 at 0.6668 0.4590 0.7070; neighbours 6 O at 1.87–2.11 Å, 1 Ti at 2.76 Å
Ti ×1 at 0.8121 0.3536 0.9354; neighbours 6 O at 1.93–2.14 Å, 2 Ti at 2.67–2.89 Å
Ti ×1 at 0.8341 0.5343 0.2270; neighbours 5 O at 1.81–2.29 Å, 1 Ti at 2.82 Å
Ti ×1 at 0.7786 0.3402 0.4419; neighbours 6 O at 1.89–2.08 Å
O ×1 at 0.9994 0.6042 0.6817; neighbours 3 Ti at 1.87–2.04 Å
O ×1 at 0.0873 0.8625 0.0172; neighbours 3 Ti at 1.91–2.08 Å
O ×1 at 0.1764 0.5290 0.9161; neighbours 3 Ti at 1.81–2.05 Å
O ×1 at 0.3307 0.9490 0.6415; neighbours 4 Ti at 2.02–2.12 Å
O ×1 at 0.0876 0.3581 0.5319; neighbours 3 Ti at 1.92–2.05 Å
O ×1 at 0.2108 0.7480 0.2324; neighbours 5 Ti at 2.00–2.80 Å
O ×1 at 0.0392 0.0783 0.1923; neighbours 3 Ti at 1.76–2.08 Å
O ×1 at 0.5037 0.8876 0.8409; neighbours 3 Ti at 1.89–2.03 Å
O ×1 at 0.4236 0.6905 0.4401; neighbours 3 Ti at 1.95–1.99 Å
O ×1 at 0.3004 0.2647 0.7282; neighbours 4 Ti at 1.94–2.11 Å
O ×1 at 0.1417 0.0157 0.4157; neighbours 3 Ti at 1.87–1.98 Å
O ×1 at 0.4765 0.6298 0.6766; neighbours 4 Ti at 1.92–2.31 Å
O ×1 at 0.3073 0.4355 0.1323; neighbours 3 Ti at 1.91–2.07 Å
O ×1 at 0.4189 0.2020 0.9397; neighbours 3 Ti at 1.89–2.11 Å
O ×1 at 0.5859 0.8008 0.0610; neighbours 3 Ti at 1.89–2.12 Å
O ×1 at 0.6994 0.5664 0.8687; neighbours 3 Ti at 1.90–2.06 Å
O ×1 at 0.5204 0.3680 0.3261; neighbours 4 Ti at 1.94–2.29 Å
O ×1 at 0.8542 0.9811 0.5836; neighbours 3 Ti at 1.88–2.00 Å
O ×1 at 0.6949 0.7393 0.2736; neighbours 4 Ti at 1.93–2.11 Å
O ×1 at 0.5787 0.3089 0.5575; neighbours 3 Ti at 1.89–2.00 Å
O ×1 at 0.5009 0.1160 0.1607; neighbours 3 Ti at 1.89–2.04 Å
O ×1 at 0.9620 0.9212 0.8067; neighbours 3 Ti at 1.76–2.08 Å
O ×1 at 0.7874 0.2485 0.7671; neighbours 5 Ti at 2.02–2.78 Å
O ×1 at 0.9030 0.6361 0.4622; neighbours 3 Ti at 1.89–2.03 Å
O ×1 at 0.6712 0.0602 0.3634; neighbours 4 Ti at 2.02–2.19 Å
O ×1 at 0.8290 0.4745 0.0821; neighbours 3 Ti at 1.81–2.04 Å
O ×1 at 0.9189 0.1396 0.9826; neighbours 3 Ti at 1.90–2.09 Å
O ×1 at 0.0034 0.3956 0.3170; neighbours 3 Ti at 1.83–2.08 Å
Volume 115.9 Å³ per formula unit, formation energy -3.160 eV/atom

---

K3NpO2F5
Space group I4_1/amd (No. 141), 88 atoms in the conventional cell, origin choice 2
Cell: a = 9.124 Å, c = 17.962 Å
K ×4 at 0.5000 0.2500 0.6250; neighbours 6 F at 2.47–2.60 Å
K ×16 at 0.2938 0.0000 0.5000; neighbours 6 F at 2.64–2.98 Å, 4 O at 3.28–3.51 Å
K ×4 at 0.0000 0.2500 0.3750; neighbours 4 F at 2.67 Å, 4 O at 2.80 Å
Np ×8 at 0.5000 0.7500 0.6471; neighbours 2 O at 1.79 Å, 5 F at 2.24–2.28 Å
O ×16 at 0.8035 0.7500 0.8517; neighbours 1 Np at 1.79 Å, 5 K at 2.80–3.51 Å
F ×16 at 0.5000 0.6023 0.7466; neighbours 1 Np at 2.24 Å, 3 K at 2.64–2.67 Å
F ×16 at 0.5000 0.0179 0.3961; neighbours 1 Np at 2.26 Å, 3 K at 2.47–2.66 Å
F ×8 at 0.5000 0.7500 0.5199; neighbours 1 Np at 2.28 Å, 5 K at 2.60–2.98 Å
Volume 186.9 Å³ per formula unit, formation energy -3.150 eV/atom

---

MnF3
Space group P2_1/c (No. 14), 16 atoms in the conventional cell
Cell: a = 4.670 Å, b = 4.735 Å, c = 9.784 Å, β = 114.78 °
Mn ×4 at 0.6766 0.9958 0.6730; neighbours 6 F at 1.82–2.13 Å
F ×4 at 0.7130 0.1721 0.5157; neighbours 2 Mn at 1.82–2.13 Å
F ×4 at 0.9402 0.7127 0.6713; neighbours 2 Mn at 1.82–2.07 Å
F ×4 at 0.4154 0.2961 0.6848; neighbours 2 Mn at 1.87–1.91 Å
Volume 49.1 Å³ per formula unit, formation energy -2.663 eV/atom

---

Y4MnS7
Space group Cm (No. 8), 24 atoms in the conventional cell
Cell: a = 12.496 Å, b = 3.783 Å, c = 11.385 Å, β = 105.14 °
Y ×2 at 0.3076 0.0000 0.2047; neighbours 8 S at 2.69–3.58 Å
Y ×2 at 0.1934 0.5000 0.8015; neighbours 8 S at 2.69–3.65 Å
Y ×2 at 0.0007 0.0000 0.0056; neighbours 6 S at 2.64–2.71 Å
Y ×2 at 0.3859 0.5000 0.5678; neighbours 6 S at 2.65–2.75 Å
Mn ×2 at 0.1148 0.0000 0.4220; neighbours 6 S at 2.53–2.66 Å
S ×2 at 0.2568 0.0000 0.6412; neighbours 1 Mn at 2.66 Å, 4 Y at 2.75–2.88 Å
S ×2 at 0.2325 0.5000 0.3521; neighbours 2 Mn at 2.64 Å, 3 Y at 2.69–2.85 Å
S ×2 at 0.1617 0.5000 0.0507; neighbours 5 Y at 2.71–2.97 Å
S ×2 at 0.3402 0.0000 0.9488; neighbours 5 Y at 2.71–3.05 Å
S ×2 at 0.4648 0.5000 0.2240; neighbours 1 Mn at 2.53 Å, 3 Y at 2.64–2.69 Å
S ×2 at 0.0373 0.0000 0.7849; neighbours 4 Y at 2.67–2.69 Å
S ×2 at 0.0043 0.5000 0.4968; neighbours 2 Mn at 2.61 Å, 4 Y at 2.65–3.65 Å
Volume 259.7 Å³ per formula unit, formation energy -2.202 eV/atom

---

KEuBiWO6
Space group F-43m (No. 216), 40 atoms in the conventional cell
Cell: a = 8.390 Å
K ×4 at 0.7500 0.2500 0.7500; neighbours 12 O at 2.97 Å
Eu ×4 at 0.7500 0.2500 0.2500; neighbours 12 O at 2.97 Å
Bi ×4 at 0.0000 0.5000 0.5000; neighbours 6 O at 2.28 Å
W ×4 at 0.0000 0.0000 0.5000; neighbours 6 O at 1.91 Å
O ×24 at 0.7723 0.0000 0.5000; neighbours 1 W at 1.91 Å, 1 Bi at 2.28 Å, 2 K at 2.97 Å, 2 Eu at 2.97 Å
Volume 147.7 Å³ per formula unit, formation energy -2.155 eV/atom

Relaxed crystal structure (±0.03 eV per atom)

### K3NdSi7O17
Space group P-3 (No. 147), 112 atoms in the conventional cell
Cell: a = 16.011 Å, c = 7.160 Å
K ×6; neighbours 8 O at 2.72–3.16 Å
K ×6; neighbours 9 O at 2.87–3.51 Å
Nd ×1; neighbours 6 O at 2.37 Å
Nd ×3; neighbours 6 O at 2.33–2.45 Å
Si ×6; neighbours 4 O at 1.58–1.64 Å
Si ×6; neighbours 4 O at 1.56–1.65 Å
Si ×6; neighbours 4 O at 1.57–1.64 Å
Si ×6; neighbours 4 O at 1.59–1.64 Å
Si ×2; neighbours 4 O at 1.60 Å
Si ×2; neighbours 4 O at 1.59 Å
O ×6; neighbours 2 Si at 1.60–1.64 Å, 1 K at 2.83 Å
O ×6; neighbours 2 Si at 1.64 Å, 2 K at 2.87–3.10 Å
O ×6; neighbours 2 Si at 1.63 Å, 1 K at 2.97 Å
O ×6; neighbours 2 Si at 1.63 Å, 2 K at 3.13–3.51 Å
O ×6; neighbours 2 Si at 1.61–1.64 Å
O ×6; neighbours 1 Si at 1.56 Å, 1 Nd at 2.34 Å, 2 K at 2.75–3.05 Å
O ×6; neighbours 2 Si at 1.63 Å, 1 K at 2.89 Å
O ×6; neighbours 1 Si at 1.59 Å, 1 Nd at 2.37 Å, 2 K at 2.95–3.01 Å
O ×6; neighbours 1 Si at 1.57 Å, 1 Nd at 2.45 Å, 2 K at 2.76–2.95 Å
O ×6; neighbours 2 Si at 1.62 Å, 2 K at 3.09–3.50 Å
O ×6; neighbours 1 Si at 1.58 Å, 1 Nd at 2.33 Å, 2 K at 2.72–3.16 Å
O ×2; neighbours 2 Si at 1.59 Å
Volume 397.4 Å³ per formula unit, formation energy -87.65 eV per formula unit